Volume per formula unit in Å³ of LiA2X, Fm-3m (computed, ±2%)

A \ X  Co    Rh    Ir
Dy           82.5  81.6
Tm     77.9  79.7  78.8
Lu     76.2  77.9  77.0

* * *

Crystal structures (±0.05 eV/atom)

LiMn3O4
Space group P-1 (No. 2), 16 atoms in the conventional cell
Cell: a = 5.193 Å, b = 6.001 Å, c = 6.108 Å, α = 61.34 °, β = 76.10 °, γ = 74.22 °
Li ×2; neighbours 6 O at 2.02–2.45 Å
Mn ×2; neighbours 6 O at 2.12–2.24 Å
Mn ×1; neighbours 6 O at 1.95–2.27 Å
Mn ×1; neighbours 6 O at 2.14–2.22 Å
Mn ×1; neighbours 6 O at 1.94–2.27 Å
Mn ×1; neighbours 6 O at 2.12–2.25 Å
O ×2; neighbours 4 Mn at 1.95–2.27 Å, 2 Li at 2.04–2.19 Å
O ×2; neighbours 4 Mn at 1.94–2.22 Å, 2 Li at 2.24–2.45 Å
O ×2; neighbours 5 Mn at 2.02–2.25 Å, 1 Li at 2.02 Å
O ×2; neighbours 5 Mn at 1.97–2.27 Å, 1 Li at 2.25 Å
Volume 79.7 Å³ per formula unit, formation energy -2.084 eV/atom

LiHS
Space group Ama2 (No. 40), 12 atoms in the conventional cell
Cell: a = 6.068 Å, b = 5.555 Å, c = 5.452 Å
Li ×4; neighbours 4 S at 2.46 Å
H ×4; neighbours 1 S at 1.34 Å
S ×4; neighbours 1 H at 1.34 Å, 4 Li at 2.46 Å
Volume 45.9 Å³ per formula unit, formation energy -0.901 eV/atom

* * *

Crystal structures (±0.05 eV per atom)

### Li3InN2
Space group Ia-3 (No. 206), 96 atoms in the conventional cell
Cell: a = 10.054 Å
Li ×48 at 0.8610 0.8993 0.3649; neighbours 4 N at 2.04–2.45 Å
In ×16 at 0.1262 0.8738 0.3738; neighbours 4 N at 2.16–2.17 Å
N ×8 at 0.7500 0.2500 0.7500; neighbours 2 In at 2.16 Å, 6 Li at 2.20 Å
N ×24 at 0.7500 0.4983 0.0000; neighbours 6 Li at 2.04–2.45 Å, 2 In at 2.17 Å
Volume 63.5 Å³ per formula unit, formation energy -2.49 eV per formula unit

### Li9Co5Mn2O16
Space group P1 (No. 1), 32 atoms in the conventional cell
Cell: a = 4.946 Å, b = 5.614 Å, c = 10.106 Å, α = 73.90 °, β = 76.68 °, γ = 73.44 °
Li ×1 at 0.4931 0.1948 0.8829; neighbours 6 O at 1.96–2.20 Å
Li ×1 at 0.5026 0.0549 0.6330; neighbours 6 O at 2.04–2.12 Å
Li ×1 at 0.5006 0.9357 0.3682; neighbours 6 O at 2.04–2.13 Å
Li ×1 at 0.5051 0.8049 0.1186; neighbours 6 O at 1.96–2.18 Å
Li ×1 at 0.5069 0.6720 0.8837; neighbours 6 O at 2.00–2.16 Å
Li ×1 at 0.4957 0.5625 0.6322; neighbours 6 O at 1.93–2.14 Å
Li ×1 at 0.4997 0.4467 0.3658; neighbours 6 O at 1.93–2.14 Å
Li ×1 at 0.4962 0.3293 0.1158; neighbours 6 O at 2.00–2.17 Å
Li ×1 at 0.9996 0.4999 0.0005; neighbours 6 O at 2.00–2.03 Å
Mn ×1 at 0.0004 0.9999 0.9998; neighbours 6 O at 1.90–1.92 Å
Mn ×1 at 0.9988 0.2500 0.5001; neighbours 6 O at 1.88–1.91 Å
Co ×1 at 0.0013 0.8713 0.7523; neighbours 6 O at 1.88–1.96 Å
Co ×1 at 0.0003 0.7499 0.5001; neighbours 6 O at 1.89–1.92 Å
Co ×1 at 0.9995 0.6246 0.2479; neighbours 6 O at 1.89–1.96 Å
Co ×1 at 0.0008 0.3764 0.7521; neighbours 6 O at 1.88–1.96 Å
Co ×1 at 0.9988 0.1274 0.2480; neighbours 6 O at 1.89–1.96 Å
O ×1 at 0.7730 0.3287 0.9317; neighbours 1 Co at 1.90 Å, 1 Mn at 1.90 Å, 4 Li at 1.96–2.04 Å
O ×1 at 0.7794 0.2147 0.6806; neighbours 1 Mn at 1.88 Å, 2 Co at 1.96 Å, 3 Li at 2.04–2.20 Å
O ×1 at 0.7785 0.0874 0.4372; neighbours 1 Mn at 1.91 Å, 2 Co at 1.91–1.96 Å, 3 Li at 2.12 Å
O ×1 at 0.7800 0.9628 0.1841; neighbours 2 Co at 1.91 Å, 1 Mn at 1.92 Å, 3 Li at 2.04–2.17 Å
O ×1 at 0.7733 0.8555 0.9306; neighbours 1 Co at 1.89 Å, 1 Mn at 1.90 Å, 4 Li at 2.01–2.09 Å
O ×1 at 0.7845 0.7123 0.6846; neighbours 3 Co at 1.91 Å, 3 Li at 2.04–2.15 Å
O ×1 at 0.7791 0.5865 0.4368; neighbours 1 Mn at 1.91 Å, 2 Co at 1.92–1.96 Å, 3 Li at 2.09–2.14 Å
O ×1 at 0.7716 0.4596 0.1951; neighbours 2 Co at 1.89 Å, 4 Li at 1.93–2.10 Å
O ×1 at 0.2209 0.0368 0.8161; neighbours 1 Mn at 1.91 Å, 2 Co at 1.92 Å, 3 Li at 2.04–2.16 Å
O ×1 at 0.2221 0.9160 0.5626; neighbours 1 Mn at 1.90 Å, 2 Co at 1.92–1.96 Å, 3 Li at 2.10–2.12 Å
O ×1 at 0.2164 0.7871 0.3179; neighbours 3 Co at 1.89–1.94 Å, 3 Li at 2.03–2.18 Å
O ×1 at 0.2271 0.6715 0.0681; neighbours 1 Co at 1.90 Å, 1 Mn at 1.90 Å, 4 Li at 1.96–2.05 Å
O ×1 at 0.2278 0.5406 0.8046; neighbours 2 Co at 1.88 Å, 4 Li at 1.93–2.12 Å
O ×1 at 0.2207 0.4101 0.5631; neighbours 1 Mn at 1.90 Å, 2 Co at 1.92–1.96 Å, 3 Li at 2.12–2.14 Å
O ×1 at 0.2193 0.2860 0.3166; neighbours 1 Mn at 1.91 Å, 2 Co at 1.93 Å, 3 Li at 2.06–2.16 Å
O ×1 at 0.2268 0.1443 0.0693; neighbours 1 Co at 1.89 Å, 1 Mn at 1.90 Å, 4 Li at 2.01–2.10 Å
Volume 254.9 Å³ per formula unit, formation energy -60.89 eV per formula unit